Crystal structures (computed, ±5 kJ/mol per atom)

### CaNi2O5
Space group Cmcm (No. 63), 32 atoms in the conventional cell
Cell: a = 3.844 Å, b = 11.911 Å, c = 10.544 Å
Ca ×4 at 0.0000 0.4199 0.2500; neighbours 6 O at 2.14–2.41 Å
Ni ×8 at 0.5000 0.2580 0.0983; neighbours 5 O at 1.87–1.98 Å
O ×4 at 0.0000 0.1599 0.7500; neighbours 2 Ni at 1.87 Å, 2 Ca at 2.14 Å
O ×8 at 0.5000 0.2077 0.5722; neighbours 3 Ni at 1.89–1.98 Å, 1 Ca at 2.41 Å
O ×8 at 0.5000 0.1116 0.1859; neighbours 1 O at 1.35 Å, 1 Ni at 1.97 Å, 1 Ca at 2.38 Å
Volume 120.7 Å³ per formula unit, formation energy -966 kJ/mol

---

### KBaCr2P3O12
Space group P2_13 (No. 198), 76 atoms in the conventional cell
Cell: a = 9.771 Å
K ×4 at 0.7008 0.2008 0.2992; neighbours 12 O at 2.77–3.43 Å
Ba ×4 at 0.9324 0.4324 0.0676; neighbours 15 O at 2.82–3.40 Å
Cr ×4 at 0.4136 0.9136 0.5864; neighbours 6 O at 1.94–1.97 Å
Cr ×4 at 0.1475 0.6475 0.8525; neighbours 6 O at 1.96–1.99 Å
P ×12 at 0.7255 0.8729 0.4593; neighbours 4 O at 1.52–1.54 Å
O ×12 at 0.7996 0.7363 0.4854; neighbours 1 P at 1.54 Å, 1 Cr at 1.97 Å, 2 Ba at 2.92–3.29 Å, 1 K at 3.13 Å
O ×12 at 0.5760 0.8467 0.4942; neighbours 1 P at 1.52 Å, 1 Cr at 1.94 Å, 1 Ba at 2.82 Å
O ×12 at 0.7418 0.9207 0.3109; neighbours 1 P at 1.53 Å, 1 Cr at 1.96 Å, 1 K at 2.77 Å, 1 Ba at 3.40 Å
O ×12 at 0.7981 0.9765 0.5510; neighbours 1 P at 1.53 Å, 1 Cr at 1.99 Å, 1 Ba at 2.91 Å, 2 K at 2.98–3.43 Å
Volume 233.2 Å³ per formula unit, formation energy -5002 kJ/mol
Same arrangement of atoms: KBaFe2P3O12

---

### KCeP4O12
Space group P2_1 (No. 4), 36 atoms in the conventional cell
Cell: a = 7.257 Å, b = 8.456 Å, c = 8.016 Å, β = 92.08 °
K ×2 at 0.2282 0.3103 0.2787; neighbours 8 O at 2.77–3.11 Å
Ce ×2 at 0.7336 0.4971 0.2425; neighbours 8 O at 2.39–2.53 Å
P ×2 at 0.9349 0.8748 0.1016; neighbours 4 O at 1.48–1.59 Å
P ×2 at 0.8762 0.2419 0.6025; neighbours 4 O at 1.48–1.60 Å
P ×2 at 0.4968 0.3498 0.6195; neighbours 4 O at 1.48–1.59 Å
P ×2 at 0.6033 0.0749 0.1058; neighbours 4 O at 1.48–1.60 Å
O ×2 at 0.8893 0.2988 0.4285; neighbours 1 P at 1.48 Å, 1 Ce at 2.49 Å, 1 K at 2.78 Å
O ×2 at 0.4917 0.9500 0.2130; neighbours 2 P at 1.59 Å
O ×2 at 0.9543 0.3779 0.7239; neighbours 2 P at 1.59 Å
O ×2 at 0.3270 0.2518 0.6105; neighbours 1 P at 1.48 Å, 1 Ce at 2.50 Å, 1 K at 2.77 Å
O ×2 at 0.9357 0.4066 0.0337; neighbours 1 P at 1.48 Å, 1 Ce at 2.39 Å, 1 K at 2.95 Å
O ×2 at 0.8152 0.7342 0.0753; neighbours 1 P at 1.48 Å, 1 Ce at 2.49 Å, 1 K at 2.92 Å
O ×2 at 0.5293 0.4529 0.4735; neighbours 1 P at 1.49 Å, 1 Ce at 2.44 Å, 1 K at 2.90 Å
O ×2 at 0.6666 0.2346 0.6530; neighbours 2 P at 1.59 Å
O ×2 at 0.4566 0.5457 0.0707; neighbours 1 P at 1.49 Å, 1 Ce at 2.43 Å, 1 K at 3.11 Å
O ×2 at 0.0400 0.5881 0.3490; neighbours 1 P at 1.48 Å, 1 Ce at 2.48 Å, 1 K at 2.78 Å
O ×2 at 0.8145 0.0291 0.1326; neighbours 2 P at 1.59 Å
O ×2 at 0.5808 0.2343 0.1791; neighbours 1 P at 1.48 Å, 1 Ce at 2.53 Å, 1 K at 2.78 Å
Volume 245.8 Å³ per formula unit, formation energy -4834 kJ/mol

---

### Na6Sc2Nb2Si5SO24
Space group P1 (No. 1), 120 atoms in the conventional cell
Cell: a = 8.956 Å, b = 8.961 Å, c = 21.915 Å, α = 89.25 °, β = 89.36 °, γ = 60.23 °
Na: neighbours 5 to 8 O at 2.27–3.03 Å
Sc: neighbours 6 O at 1.97–2.35 Å
Nb: neighbours 6 O at 1.85–2.30 Å
Si: neighbours 4 O at 1.57–1.71 Å
S: neighbours 4 O at 1.44–1.49 Å
O: neighbours 0 to 1 Si at 1.57–1.71 Å, 0 to 1 Sc at 1.97–2.35 Å, 0 to 3 Na at 2.27–3.03 Å, 0 to 1 Nb at 1.85–2.30 Å, 0 to 1 S at 1.44–1.49 Å
Volume 508.8 Å³ per formula unit, formation energy -11008 kJ/mol

---

### Mn4Fe8SiGe3
Space group R-3m (No. 166), 48 atoms in the conventional cell
Cell: a = 4.025 Å, c = 39.450 Å
Mn ×6 at 0.0000 0.0000 0.6246; neighbours 8 Fe at 2.47–2.51 Å, 6 Ge at 2.85 Å
Mn ×6 at 0.3333 0.6667 0.5412; neighbours 8 Fe at 2.41–2.47 Å, 3 Si at 2.84 Å, 3 Ge at 2.85 Å
Fe ×6 at 0.3333 0.6667 0.6037; neighbours 4 Ge at 2.46–2.48 Å, 4 Mn at 2.47 Å, 6 Fe at 2.86–2.87 Å
Fe ×6 at 0.3333 0.6667 0.3542; neighbours 4 Ge at 2.47–2.48 Å, 4 Mn at 2.47 Å, 6 Fe at 2.85 Å
Fe ×6 at 0.6667 0.3333 0.5199; neighbours 4 Mn at 2.41–2.47 Å, 3 Si at 2.45 Å, 1 Ge at 2.49 Å, 6 Fe at 2.80–2.83 Å
Fe ×6 at 0.0000 0.0000 0.4391; neighbours 1 Si at 2.40 Å, 4 Mn at 2.45–2.51 Å, 3 Ge at 2.48 Å, 6 Fe at 2.83–2.87 Å
Si ×3 at 0.0000 0.0000 0.5000; neighbours 8 Fe at 2.40–2.45 Å, 6 Mn at 2.84 Å
Ge ×6 at 0.3333 0.6667 0.4171; neighbours 8 Fe at 2.46–2.49 Å, 6 Mn at 2.85 Å
Ge ×3 at 0.6667 0.3333 0.3333; neighbours 8 Fe at 2.47–2.48 Å, 6 Mn at 2.85 Å
Volume 184.5 Å³ per formula unit, formation energy -198 kJ/mol

---

### ZnBiSnO5
Space group Pc (No. 7), 32 atoms in the conventional cell
Cell: a = 5.215 Å, b = 11.027 Å, c = 8.428 Å, β = 105.01 °
Zn ×2 at 0.5317 0.8737 0.1545; neighbours 4 O at 1.94–2.03 Å
Zn ×2 at 0.4602 0.6334 0.8378; neighbours 4 O at 1.95–2.03 Å
Sn ×2 at 0.1279 0.1418 0.9376; neighbours 5 O at 1.96–2.33 Å
Sn ×2 at 0.8930 0.3802 0.0711; neighbours 5 O at 1.93–2.08 Å
Bi ×2 at 0.0372 0.6579 0.1418; neighbours 6 O at 2.06–2.12 Å
Bi ×2 at 0.9390 0.8606 0.8373; neighbours 6 O at 2.18–2.46 Å
O ×2 at 0.8879 0.6822 0.3475; neighbours 2 Sn at 2.00–2.33 Å, 1 Bi at 2.09 Å
O ×2 at 0.3125 0.7829 0.2832; neighbours 1 Sn at 1.99 Å, 1 Zn at 2.03 Å, 1 Bi at 2.12 Å
O ×2 at 0.1981 0.5138 0.6997; neighbours 1 Zn at 2.03 Å, 1 Sn at 2.04 Å, 1 Bi at 2.08 Å
O ×2 at 0.7744 0.2035 0.5348; neighbours 1 Zn at 2.00 Å, 2 Bi at 2.09–2.18 Å
O ×2 at 0.7303 0.4559 0.5096; neighbours 1 Zn at 2.00 Å, 1 Sn at 2.01 Å, 1 Bi at 2.11 Å
O ×2 at 0.6752 0.3052 0.1978; neighbours 1 Sn at 1.93 Å, 1 Zn at 1.95 Å, 1 Bi at 2.40 Å
O ×2 at 0.2162 0.2918 0.4609; neighbours 1 Zn at 2.01 Å, 2 Bi at 2.06–2.29 Å
O ×2 at 0.1513 0.2343 0.1396; neighbours 2 Sn at 1.96–2.08 Å, 1 Bi at 2.46 Å
O ×2 at 0.2785 0.0226 0.5006; neighbours 1 Zn at 1.96 Å, 1 Sn at 1.99 Å, 1 Bi at 2.33 Å
O ×2 at 0.7865 0.9385 0.3461; neighbours 1 Zn at 1.94 Å, 1 Sn at 1.96 Å, 1 Bi at 2.36 Å
Volume 117.0 Å³ per formula unit, formation energy -1086 kJ/mol